T2N2S3O12 in P2_13 (No. 198): T = V, Fe, Co and Ni (calculated, ±0.03 eV/atom)

| compound | a (Å) | volume per formula unit (Å³) | energy of formation (eV/atom) |
| --- | --- | --- | --- |
| V2N2S3O12 | 9.733 | 230.5 | -1.138 |
| Fe2N2S3O12 | 9.728 | 230.1 | -0.901 |
| Co2N2S3O12 | 9.649 | 224.6 | -0.685 |
| Ni2N2S3O12 | 9.622 | 222.7 | -0.581 |